# Crystal structures (calculated, machine-learned potential, ±1.2 kcal/mol per atom)

Li2SrTl
Space group Cm (No. 8), 8 atoms in the conventional cell
Cell: a = 8.220 Å, b = 4.763 Å, c = 6.267 Å, β = 116.15 °
Sr ×2 at 0.1310 0.0000 0.2686; neighbours 7 Li at 3.24–3.78 Å, 4 Tl at 3.43–3.51 Å, 6 Sr at 4.75 Å
Li ×2 at 0.6180 0.0000 0.7285; neighbours 3 Tl at 2.77 Å, 3 Li at 2.82 Å, 3 Sr at 3.76 Å
Li ×2 at 0.3236 0.0000 0.8446; neighbours 3 Li at 2.82 Å, 3 Tl at 2.93 Å, 4 Sr at 3.24–3.64 Å
Tl ×2 at 0.9280 0.0000 0.6584; neighbours 6 Li at 2.77–2.94 Å, 4 Sr at 3.43–3.51 Å
Volume 110.1 Å³ per formula unit, formation energy -24 kcal/mol

---

Si3O
Space group C2/c (No. 15), 32 atoms in the conventional cell
Cell: a = 17.605 Å, b = 4.165 Å, c = 8.305 Å, β = 98.22 °
Si ×8 at 0.1981 0.0644 0.4849; neighbours 1 O at 1.59 Å, 3 Si at 2.38–2.46 Å
Si ×8 at 0.4496 0.0160 0.8217; neighbours 1 O at 1.62 Å, 3 Si at 2.27–2.47 Å
Si ×8 at 0.1238 0.9895 0.2128; neighbours 4 Si at 2.43–2.47 Å
O ×4 at 0.2500 0.7500 0.5000; neighbours 2 Si at 1.59 Å
O ×4 at 0.5000 0.0000 0.5000; neighbours 2 Si at 1.62 Å
Volume 75.3 Å³ per formula unit, formation energy -62 kcal/mol